Relaxed crystal structures (computed, from a machine-learned potential, ±5 kJ/mol per atom)

### Pr2Co14Al3
Space group R-3m (No. 166), 57 atoms in the conventional cell
Cell: a = 8.419 Å, c = 12.401 Å
Pr ×6 at 0.6667 0.3333 0.9915; neighbours 16 Co at 3.01–3.21 Å, 3 Al at 3.26 Å, 4 Pr at 3.92–4.87 Å
Al ×9 at 0.8333 0.1667 0.1667; neighbours 10 Co at 2.42–2.60 Å, 2 Pr at 3.26 Å
Co ×18 at 0.2886 0.2886 0.0000; neighbours 2 Al at 2.42 Å, 8 Co at 2.43–2.69 Å, 2 Pr at 3.01 Å
Co ×18 at 0.5023 0.4977 0.8425; neighbours 7 Co at 2.41–2.67 Å, 2 Al at 2.45 Å, 3 Pr at 3.03–3.21 Å
Co ×6 at 0.6667 0.3333 0.2411; neighbours 10 Co at 2.29–2.69 Å, 3 Al at 2.60 Å, 1 Pr at 3.10 Å
Volume 253.7 Å³ per formula unit, formation energy -285 kJ/mol
Same arrangement of atoms: Pr2Cr3Co14

### Sb8Te3
Space group R-3m (No. 166), 33 atoms in the conventional cell
Cell: a = 4.273 Å, c = 64.020 Å
Sb ×6 at 0.0000 0.0000 0.1786; neighbours 3 Sb at 2.90 Å
Sb ×6 at 0.3333 0.6667 0.0305; neighbours 6 Te at 3.00–3.15 Å
Sb ×6 at 0.3333 0.6667 0.2142; neighbours 3 Sb at 2.91 Å
Sb ×6 at 0.0000 0.0000 0.0952; neighbours 3 Sb at 2.91 Å
Te ×6 at 0.0000 0.0000 0.2762; neighbours 3 Sb at 3.00 Å
Te ×3 at 0.6667 0.3333 0.3333; neighbours 6 Sb at 3.15 Å
Volume 337.4 Å³ per formula unit, formation energy -54 kJ/mol

### Li5TiN3
Space group P1 (No. 1), 144 atoms in the conventional cell
Cell: a = 8.375 Å, b = 8.378 Å, c = 21.099 Å, α = 97.62 °, β = 97.57 °, γ = 109.40 °
Li: neighbours 4 N at 1.94–2.52 Å
Ti: neighbours 4 N at 1.85–2.04 Å
N: neighbours 0 to 2 Ti at 1.85–2.04 Å, 6 to 8 Li at 1.94–2.52 Å
Volume 85.0 Å³ per formula unit, formation energy -793 kJ/mol

### K8NbPbAs5
Space group C2/c (No. 15), 120 atoms in the conventional cell
Cell: a = 31.409 Å, b = 9.278 Å, c = 13.368 Å, β = 95.28 °
K ×8 at 0.1767 0.4591 0.2175; neighbours 5 As at 3.42–3.72 Å, 9 K at 3.46–5.06 Å, 1 Nb at 3.61 Å, 1 Pb at 3.76 Å
K ×8 at 0.4600 0.5249 0.8808; neighbours 4 As at 3.30–3.38 Å, 9 K at 3.58–5.02 Å, 1 Nb at 3.90 Å, 1 Pb at 3.91 Å
K ×8 at 0.0641 0.3320 0.2092; neighbours 4 As at 3.24–3.61 Å, 8 K at 3.58–4.48 Å, 1 Pb at 3.63 Å
K ×8 at 0.2347 0.9589 0.5540; neighbours 5 As at 3.34–3.83 Å, 10 K at 3.48–4.88 Å, 1 Nb at 3.62 Å
K ×8 at 0.4805 0.1181 0.1071; neighbours 4 As at 3.30–3.88 Å, 2 Pb at 3.53–3.66 Å, 10 K at 3.80–5.02 Å
K ×8 at 0.1493 0.6692 0.4583; neighbours 4 As at 3.25–3.66 Å, 1 Pb at 3.43 Å, 7 K at 3.67–4.48 Å, 1 Nb at 4.04 Å
K ×8 at 0.1148 0.0401 0.3983; neighbours 5 As at 3.33–3.79 Å, 9 K at 3.67–5.06 Å, 2 Nb at 3.77–4.06 Å, 1 Pb at 3.82 Å
K ×8 at 0.2240 0.8427 0.8324; neighbours 5 As at 3.20–3.52 Å, 7 K at 3.46–4.93 Å, 2 Nb at 4.04–4.13 Å
Nb ×8 at 0.3430 0.3402 0.3176; neighbours 4 As at 2.46–2.56 Å, 1 Pb at 3.45 Å, 8 K at 3.61–4.13 Å
As ×8 at 0.1416 0.0987 0.1494; neighbours 1 Nb at 2.48 Å, 8 K at 3.34–3.62 Å
As ×8 at 0.2160 0.1856 0.8162; neighbours 1 Nb at 2.46 Å, 7 K at 3.20–3.72 Å
As ×8 at 0.3235 0.2038 0.4734; neighbours 1 Nb at 2.56 Å, 1 Pb at 2.85 Å, 7 K at 3.37–3.83 Å
As ×8 at 0.4073 0.7930 0.7619; neighbours 1 Nb at 2.54 Å, 1 Pb at 2.83 Å, 7 K at 3.31–3.88 Å
As ×8 at 0.4713 0.2581 0.5792; neighbours 1 Pb at 2.71 Å, 7 K at 3.24–3.52 Å
Pb ×8 at 0.0902 0.3864 0.5360; neighbours 3 As at 2.71–2.85 Å, 7 K at 3.43–3.91 Å, 1 Nb at 3.45 Å
Volume 484.8 Å³ per formula unit, formation energy -776 kJ/mol

### LiPm2Ga
Space group Fm-3m (No. 225), 16 atoms in the conventional cell
Cell: a = 7.296 Å
Li ×4 at 0.5000 0.5000 0.5000; neighbours 8 Pm at 3.16 Å
Pm ×8 at 0.2500 0.7500 0.2500; neighbours 4 Ga at 3.16 Å, 4 Li at 3.16 Å, 6 Pm at 3.65 Å
Ga ×4 at 0.5000 0.0000 0.5000; neighbours 8 Pm at 3.16 Å
Volume 97.1 Å³ per formula unit, formation energy -129 kJ/mol
Same arrangement of atoms: Ca2TlIn, Nd2IrAu, LiAc2Si, LiNd2Al

### CoC4O4
Space group P2_1/m (No. 11), 72 atoms in the conventional cell
Cell: a = 6.523 Å, b = 15.165 Å, c = 10.839 Å, β = 90.50 °
Co ×4 at 0.2466 0.6672 0.4522; neighbours 5 C at 1.81–1.93 Å, 1 Co at 2.51 Å
Co ×4 at 0.7515 0.6672 0.9223; neighbours 5 C at 1.81–1.93 Å, 1 Co at 2.51 Å
C ×4 at 0.6120 0.5989 0.8135; neighbours 1 O at 1.14 Å, 1 Co at 1.81 Å
C ×4 at 0.0026 0.6134 0.9221; neighbours 1 O at 1.14 Å, 1 Co at 1.83 Å
C ×2 at 0.0245 0.7500 0.4278; neighbours 1 O at 1.17 Å, 2 Co at 1.93 Å
C ×4 at 0.6961 0.8656 0.0806; neighbours 1 O at 1.14 Å, 1 Co at 1.83 Å
C ×4 at 0.4989 0.3831 0.5446; neighbours 1 O at 1.14 Å, 1 Co at 1.83 Å
C ×4 at 0.8114 0.1274 0.7028; neighbours 1 O at 1.14 Å, 1 Co at 1.82 Å
C ×4 at 0.1086 0.6000 0.5618; neighbours 1 O at 1.14 Å, 1 Co at 1.81 Å
C ×2 at 0.5281 0.7500 0.9400; neighbours 1 O at 1.17 Å, 2 Co at 1.93 Å
C ×2 at 0.8548 0.7500 0.8021; neighbours 1 O at 1.17 Å, 2 Co at 1.93 Å
C ×2 at 0.3489 0.7500 0.5733; neighbours 1 O at 1.17 Å, 2 Co at 1.93 Å
O ×4 at 0.3466 0.0808 0.5387; neighbours 1 C at 1.14 Å
O ×4 at 0.6594 0.6160 0.1797; neighbours 1 C at 1.14 Å
O ×4 at 0.1506 0.5740 0.9198; neighbours 1 C at 1.14 Å
O ×4 at 0.9740 0.0568 0.3685; neighbours 1 C at 1.14 Å
O ×2 at 0.8501 0.7500 0.4028; neighbours 1 C at 1.17 Å
O ×4 at 0.4714 0.0552 0.2561; neighbours 1 C at 1.14 Å
O ×4 at 0.8486 0.3979 0.7993; neighbours 1 C at 1.14 Å
O ×2 at 0.5658 0.2500 0.3315; neighbours 1 C at 1.17 Å
O ×2 at 0.6476 0.2500 0.0405; neighbours 1 C at 1.17 Å
O ×2 at 0.0615 0.2500 0.2927; neighbours 1 C at 1.17 Å
Volume 134.0 Å³ per formula unit, formation energy -632 kJ/mol